## Crystal structures (computed, ±0.03 eV/atom)

### Rb2Mo3O10
Space group C2/c (No. 15), 60 atoms in the conventional cell
Cell: a = 14.047 Å, b = 8.001 Å, c = 9.148 Å, β = 98.30 °
Rb ×8; neighbours 10 O at 2.86–3.52 Å
Mo ×8; neighbours 5 O at 1.71–2.05 Å
Mo ×4; neighbours 6 O at 1.71–2.19 Å
O ×8; neighbours 2 Mo at 1.91–1.97 Å, 2 Rb at 2.98–3.13 Å
O ×8; neighbours 3 Mo at 1.94–2.19 Å
O ×8; neighbours 1 Mo at 1.71 Å, 2 Rb at 2.86–3.36 Å
O ×8; neighbours 1 Mo at 1.72 Å, 3 Rb at 2.91–2.93 Å
O ×8; neighbours 1 Mo at 1.71 Å, 3 Rb at 2.89–3.52 Å
Volume 254.3 Å³ per formula unit, formation energy -2.128 eV/atom

---

### Rb2Mo4O13
Space group P-1 (No. 2), 38 atoms in the conventional cell
Cell: a = 8.192 Å, b = 8.357 Å, c = 10.200 Å, α = 104.55 °, β = 106.43 °, γ = 109.93 °
Rb ×2; neighbours 9 O at 2.79–3.33 Å
Rb ×2; neighbours 10 O at 2.78–3.64 Å
Mo ×2; neighbours 6 O at 1.70–2.40 Å
Mo ×2; neighbours 6 O at 1.69–2.25 Å
Mo ×2; neighbours 6 O at 1.70–2.27 Å
Mo ×2; neighbours 6 O at 1.70–2.31 Å
O ×2; neighbours 1 Mo at 1.71 Å, 2 Rb at 2.89–2.92 Å
O ×2; neighbours 2 Mo at 1.89–1.95 Å, 2 Rb at 2.79–3.56 Å
O ×2; neighbours 3 Mo at 1.96–2.27 Å
O ×2; neighbours 1 Mo at 1.69 Å, 2 Rb at 2.94–3.64 Å
O ×2; neighbours 4 Mo at 1.91–2.40 Å
O ×2; neighbours 1 Mo at 1.70 Å, 2 Rb at 2.78–2.98 Å
O ×2; neighbours 3 Mo at 1.94–2.21 Å
O ×2; neighbours 1 Mo at 1.72 Å, 3 Rb at 2.99–3.05 Å
O ×2; neighbours 3 Mo at 1.89–2.25 Å
O ×2; neighbours 2 Mo at 1.74–2.31 Å
O ×2; neighbours 1 Mo at 1.70 Å, 3 Rb at 2.90–3.33 Å
O ×2; neighbours 1 Mo at 1.70 Å, 2 Rb at 2.86–2.95 Å
O ×2; neighbours 1 Mo at 1.72 Å, 3 Rb at 2.93–3.26 Å
Volume 290.5 Å³ per formula unit, formation energy -2.104 eV/atom

---

### Rb2MoS2O2
Space group C2/c (No. 15), 28 atoms in the conventional cell
Cell: a = 11.290 Å, b = 7.274 Å, c = 9.691 Å, β = 120.20 °
Rb ×8; neighbours 3 O at 2.86–2.90 Å, 5 S at 3.38–3.58 Å
Mo ×4; neighbours 2 O at 1.75 Å, 2 S at 2.22 Å
S ×8; neighbours 1 Mo at 2.22 Å, 5 Rb at 3.38–3.58 Å
O ×8; neighbours 1 Mo at 1.75 Å, 3 Rb at 2.86–2.90 Å
Volume 172.0 Å³ per formula unit, formation energy -1.638 eV/atom

---

### Rb2MoS3O
Space group Pnma (No. 62), 28 atoms in the conventional cell
Cell: a = 9.314 Å, b = 7.056 Å, c = 11.548 Å
Rb ×4; neighbours 2 O at 3.00 Å, 7 S at 3.37–3.69 Å
Rb ×4; neighbours 8 S at 3.30–3.81 Å, 2 O at 3.62 Å
Mo ×4; neighbours 1 O at 1.74 Å, 3 S at 2.20 Å
S ×4; neighbours 1 Mo at 2.20 Å, 5 Rb at 3.30–3.69 Å
S ×8; neighbours 1 Mo at 2.20 Å, 5 Rb at 3.36–3.81 Å
O ×4; neighbours 1 Mo at 1.74 Å, 4 Rb at 3.00–3.62 Å
Volume 189.7 Å³ per formula unit, formation energy -1.328 eV/atom

---

### RbMoSbO6
Space group Ima2 (No. 46), 36 atoms in the conventional cell
Cell: a = 7.124 Å, b = 9.982 Å, c = 7.595 Å
Rb ×4; neighbours 15 O at 2.89–3.75 Å
Sb ×4; neighbours 6 O at 1.94–1.97 Å
Mo ×4; neighbours 6 O at 1.73–2.38 Å
O ×4; neighbours 2 Mo at 1.73–2.38 Å, 3 Rb at 3.15–3.61 Å
O ×4; neighbours 2 Sb at 1.94 Å, 2 Rb at 2.89–3.29 Å
O ×8; neighbours 1 Mo at 1.87 Å, 1 Sb at 1.97 Å, 2 Rb at 3.34–3.67 Å
O ×8; neighbours 1 Mo at 1.89 Å, 1 Sb at 1.97 Å, 3 Rb at 2.92–3.75 Å
Volume 135.0 Å³ per formula unit, formation energy -1.942 eV/atom

---

### RbSmMo2O8
Space group Pbcn (No. 60), 48 atoms in the conventional cell
Cell: a = 5.129 Å, b = 18.728 Å, c = 8.099 Å
Rb ×4; neighbours 10 O at 2.80–3.70 Å
Sm ×4; neighbours 8 O at 2.33–2.55 Å
Mo ×8; neighbours 5 O at 1.72–2.74 Å
O ×8; neighbours 1 Mo at 1.72 Å, 3 Rb at 2.80–3.70 Å
O ×8; neighbours 1 Mo at 1.76 Å, 1 Sm at 2.36 Å, 1 Rb at 3.48 Å
O ×8; neighbours 1 Mo at 1.84 Å, 2 Sm at 2.44–2.55 Å
O ×8; neighbours 2 Mo at 1.79–2.74 Å, 1 Sm at 2.33 Å, 1 Rb at 2.96 Å
Volume 194.5 Å³ per formula unit, formation energy -2.547 eV/atom

---

### RbSmMo2O8
Space group C2/c (No. 15), 48 atoms in the conventional cell
Cell: a = 10.658 Å, b = 10.441 Å, c = 7.723 Å, β = 130.82 °
Rb ×4; neighbours 12 O at 2.82–3.24 Å
Sm ×4; neighbours 8 O at 2.31–2.62 Å
Mo ×8; neighbours 6 O at 1.74–2.45 Å
O ×8; neighbours 2 Mo at 1.74–2.45 Å, 2 Rb at 2.82 Å
O ×8; neighbours 1 Mo at 1.83 Å, 2 Sm at 2.42–2.62 Å, 1 Rb at 3.19 Å
O ×8; neighbours 2 Mo at 1.95–2.10 Å, 1 Sm at 2.31 Å, 1 Rb at 3.13 Å
O ×8; neighbours 1 Mo at 1.77 Å, 1 Sm at 2.36 Å, 2 Rb at 3.02–3.24 Å
Volume 162.6 Å³ per formula unit, formation energy -2.552 eV/atom

---

### RbTbMo2O8
Space group C2/c (No. 15), 48 atoms in the conventional cell
Cell: a = 10.593 Å, b = 10.355 Å, c = 7.673 Å, β = 130.80 °
Rb ×4; neighbours 12 O at 2.79–3.23 Å
Tb ×4; neighbours 8 O at 2.27–2.61 Å
Mo ×8; neighbours 6 O at 1.74–2.43 Å
O ×8; neighbours 2 Mo at 1.74–2.43 Å, 2 Rb at 2.79 Å
O ×8; neighbours 1 Mo at 1.82 Å, 2 Tb at 2.39–2.61 Å, 1 Rb at 3.16 Å
O ×8; neighbours 2 Mo at 1.95–2.09 Å, 1 Tb at 2.27 Å, 1 Rb at 3.10 Å
O ×8; neighbours 1 Mo at 1.77 Å, 1 Tb at 2.32 Å, 2 Rb at 3.00–3.23 Å
Volume 159.3 Å³ per formula unit, formation energy -2.560 eV/atom

## Crystal structures (±0.04 eV per atom)

### Rb4Mo6TeO24
Space group C2/c (No. 15), 140 atoms in the conventional cell
Cell: a = 21.223 Å, b = 7.669 Å, c = 15.391 Å, β = 120.25 °
Rb ×8 at 0.6964 0.0223 0.5551; neighbours 10 O at 2.87–3.73 Å
Rb ×8 at 0.6675 0.0432 0.7770; neighbours 10 O at 2.82–3.44 Å
Te ×4 at 0.5000 0.3758 0.7500; neighbours 4 O at 1.87–2.11 Å
Mo ×8 at 0.5065 0.2771 0.5241; neighbours 6 O at 1.71–2.37 Å
Mo ×8 at 0.8608 0.0428 0.8180; neighbours 6 O at 1.71–2.32 Å
Mo ×8 at 0.6419 0.4348 0.9748; neighbours 6 O at 1.72–2.22 Å
O ×8 at 0.5687 0.4711 0.5248; neighbours 4 Mo at 1.99–2.37 Å
O ×8 at 0.4532 0.7480 0.8936; neighbours 2 Mo at 1.75–2.32 Å, 1 Rb at 3.44 Å
O ×8 at 0.5578 0.2296 0.9342; neighbours 2 Mo at 1.81–2.22 Å, 1 Rb at 3.21 Å
O ×8 at 0.5623 0.4014 0.6787; neighbours 2 Mo at 1.94–2.27 Å, 1 Te at 2.11 Å, 1 Rb at 3.38 Å
O ×8 at 0.5698 0.1126 0.5668; neighbours 1 Mo at 1.71 Å, 2 Rb at 2.87 Å
O ×8 at 0.7044 0.3810 0.7240; neighbours 1 Mo at 1.72 Å, 4 Rb at 2.94–3.73 Å
O ×8 at 0.8310 0.1752 0.7151; neighbours 1 Mo at 1.71 Å, 2 Rb at 2.82–2.92 Å
O ×8 at 0.8236 0.1656 0.8941; neighbours 2 Mo at 1.93–1.95 Å, 2 Rb at 2.93–3.02 Å
O ×8 at 0.6794 0.2917 0.9269; neighbours 1 Mo at 1.72 Å, 3 Rb at 2.90–3.07 Å
O ×8 at 0.6986 0.3869 0.5122; neighbours 1 Mo at 1.72 Å, 3 Rb at 2.88–3.28 Å
O ×8 at 0.4344 0.5334 0.6542; neighbours 1 Te at 1.87 Å, 1 Mo at 1.97 Å
O ×8 at 0.4680 0.9090 0.7189; neighbours 1 O at 1.21 Å, 1 Rb at 3.08 Å
Volume 541.0 Å³ per formula unit, formation energy −67.09 eV per formula unit

---

### Rb4ThMo4O16
Space group C2/c (No. 15), 100 atoms in the conventional cell
Cell: a = 26.687 Å, b = 6.315 Å, c = 11.331 Å, β = 114.11 °
Rb ×8 at 0.2746 0.7460 0.3493; neighbours 9 O at 2.80–3.69 Å
Rb ×8 at 0.1102 0.7487 0.2072; neighbours 8 O at 2.80–3.10 Å
Th ×4 at 0.5000 0.7481 0.2500; neighbours 8 O at 2.31–2.48 Å
Mo ×8 at 0.4489 0.7536 0.5249; neighbours 4 O at 1.72–1.78 Å
Mo ×8 at 0.1641 0.2829 0.4195; neighbours 4 O at 1.75–1.83 Å
O ×8 at 0.4674 0.6325 0.4060; neighbours 1 Mo at 1.78 Å, 1 Th at 2.38 Å, 1 Rb at 3.10 Å
O ×8 at 0.0565 0.9415 0.3681; neighbours 1 Mo at 1.78 Å, 1 Th at 2.48 Å, 1 Rb at 3.00 Å
O ×8 at 0.4983 0.0552 0.1192; neighbours 1 Mo at 1.78 Å, 1 Th at 2.43 Å, 1 Rb at 2.99 Å
O ×8 at 0.3858 0.8707 0.4435; neighbours 1 Mo at 1.72 Å, 2 Rb at 2.83–2.96 Å
O ×8 at 0.0911 0.3475 0.3392; neighbours 1 Mo at 1.83 Å, 1 Th at 2.31 Å, 1 Rb at 3.09 Å
O ×8 at 0.1834 0.2110 0.5821; neighbours 1 Mo at 1.76 Å, 4 Rb at 2.86–3.59 Å
O ×8 at 0.1811 0.0784 0.3384; neighbours 1 Mo at 1.75 Å, 3 Rb at 2.80–3.22 Å
O ×8 at 0.1987 0.5131 0.4091; neighbours 1 Mo at 1.75 Å, 4 Rb at 2.80–3.69 Å
Volume 435.7 Å³ per formula unit, formation energy −60.54 eV per formula unit

---

### RbTmMo2O8
Space group C2/c (No. 15), 48 atoms in the conventional cell
Cell: a = 10.544 Å, b = 10.239 Å, c = 7.612 Å, β = 130.74 °
Rb ×4 at 0.5000 0.6940 0.2500; neighbours 12 O at 2.77–3.22 Å
Tm ×4 at 0.5000 0.2692 0.2500; neighbours 8 O at 2.23–2.62 Å
Mo ×8 at 0.3045 0.9995 0.2623; neighbours 6 O at 1.74–2.39 Å
O ×8 at 0.3117 0.9221 0.0651; neighbours 2 Mo at 1.74–2.39 Å, 2 Rb at 2.77 Å
O ×8 at 0.7722 0.1589 0.3749; neighbours 1 Mo at 1.82 Å, 2 Tm at 2.35–2.62 Å, 1 Rb at 3.13 Å
O ×8 at 0.5246 0.1090 0.4690; neighbours 2 Mo at 1.96–2.09 Å, 1 Tm at 2.23 Å, 1 Rb at 3.07 Å
O ×8 at 0.1271 0.9228 0.1963; neighbours 1 Mo at 1.77 Å, 1 Tm at 2.27 Å, 2 Rb at 2.97–3.22 Å
Volume 155.7 Å³ per formula unit, formation energy −30.79 eV per formula unit